Relaxed crystal structures (computed, ±0.05 eV per atom)

Nd2Th8O19
Space group P-4m2 (No. 115), 29 atoms in the conventional cell
Cell: a = 3.934 Å, c = 27.821 Å
Nd ×2 at 0.0000 0.5000 0.4450; neighbours 6 O at 2.25–2.49 Å
Th ×2 at 0.0000 0.5000 0.6494; neighbours 8 O at 2.34–2.49 Å
Th ×2 at 0.5000 0.0000 0.7497; neighbours 8 O at 2.38–2.45 Å
Th ×2 at 0.0000 0.5000 0.8498; neighbours 8 O at 2.39–2.43 Å
Th ×2 at 0.5000 0.0000 0.9500; neighbours 8 O at 2.40 Å
O ×2 at 0.0000 0.0000 0.6974; neighbours 4 Th at 2.38–2.45 Å
O ×2 at 0.5000 0.5000 0.8008; neighbours 4 Th at 2.39–2.43 Å
O ×2 at 0.0000 0.0000 0.8995; neighbours 4 Th at 2.40 Å
O ×1 at 0.5000 0.5000 0.0000; neighbours 4 Th at 2.41 Å
O ×2 at 0.0000 0.0000 0.2012; neighbours 4 Th at 2.40–2.43 Å
O ×2 at 0.5000 0.5000 0.2983; neighbours 4 Th at 2.38–2.45 Å
O ×2 at 0.5000 0.5000 0.3963; neighbours 2 Th at 2.34 Å, 2 Nd at 2.39 Å
O ×2 at 0.0000 0.0000 0.4055; neighbours 2 Nd at 2.25 Å, 2 Th at 2.49 Å
O ×1 at 0.5000 0.5000 0.5000; neighbours 4 Nd at 2.49 Å
O ×2 at 0.5000 0.5000 0.9003; neighbours 4 Th at 2.40 Å
O ×1 at 0.0000 0.0000 0.0000; neighbours 4 Th at 2.41 Å
Volume 430.6 Å³ per formula unit, formation energy -120.26 eV per formula unit
Same arrangement of atoms: Ce8Nd2O19

CuTe2Cl
Space group P2_1/c (No. 14), 16 atoms in the conventional cell
Cell: a = 8.108 Å, b = 4.967 Å, c = 11.953 Å, β = 117.41 °
Cu ×4 at 0.1698 0.1410 0.2491; neighbours 2 Cl at 2.33 Å, 2 Te at 2.56 Å
Te ×4 at 0.4196 0.7818 0.3595; neighbours 1 Cu at 2.56 Å, 2 Te at 2.73–2.78 Å
Te ×4 at 0.7336 0.9946 0.3656; neighbours 1 Cu at 2.56 Å, 2 Te at 2.73–2.78 Å
Cl ×4 at 0.9084 0.8910 0.1170; neighbours 2 Cu at 2.33 Å
Volume 106.8 Å³ per formula unit, formation energy -1.56 eV per formula unit

TlSn2Br5
Space group I4/mcm (No. 140), 32 atoms in the conventional cell
Cell: a = 8.233 Å, c = 14.161 Å
Tl ×4 at 0.0000 0.0000 0.2500; neighbours 10 Br at 3.47–3.54 Å
Sn ×8 at 0.1740 0.3260 0.5000; neighbours 8 Br at 2.76–3.38 Å
Br ×16 at 0.6602 0.8398 0.3611; neighbours 3 Sn at 2.76–3.38 Å, 2 Tl at 3.47 Å
Br ×4 at 0.0000 0.0000 0.5000; neighbours 4 Sn at 3.04 Å, 2 Tl at 3.54 Å
Volume 240.0 Å³ per formula unit, formation energy -6.94 eV per formula unit
Same arrangement of atoms: TlSn2I5, InSn2I5

Na7ZnSc3Si3S3O24
Space group P1 (No. 1), 123 atoms in the conventional cell
Cell: a = 8.963 Å, b = 9.047 Å, c = 21.775 Å, α = 89.91 °, β = 89.67 °, γ = 60.39 °
Na: neighbours 6 to 8 O at 2.29–3.03 Å
Sc: neighbours 6 O at 1.93–2.35 Å
Zn: neighbours 4 to 5 O at 1.90–2.22 Å
Si: neighbours 4 O at 1.60–1.66 Å
S: neighbours 4 O at 1.45–1.50 Å
O: neighbours 0 to 1 S at 1.45–1.50 Å, 0 to 1 Zn at 1.90–2.22 Å, 0 to 4 Na at 2.29–3.03 Å, 0 to 1 Si at 1.60–1.66 Å, 0 to 1 Sc at 1.93–2.35 Å
Volume 511.7 Å³ per formula unit, formation energy -106.19 eV per formula unit

Nb4C3
Space group Pm-3m (No. 221), 7 atoms in the conventional cell
Cell: a = 4.427 Å
Nb ×3 at 0.0000 0.5000 0.0000; neighbours 4 C at 2.21 Å, 12 Nb at 3.13 Å
Nb ×1 at 0.5000 0.5000 0.5000; neighbours 6 C at 2.21 Å, 12 Nb at 3.13 Å
C ×3 at 0.5000 0.0000 0.5000; neighbours 6 Nb at 2.21 Å
Volume 86.8 Å³ per formula unit, formation energy -3.82 eV per formula unit

K2LiTi2As2O10
Space group Pna2_1 (No. 33), 68 atoms in the conventional cell
Cell: a = 13.077 Å, b = 6.597 Å, c = 10.914 Å
K ×4 at 0.5951 0.0889 0.0678; neighbours 10 O at 2.70–3.53 Å
K ×4 at 0.6404 0.7718 0.7868; neighbours 8 O at 2.66–3.00 Å
Li ×4 at 0.6040 0.5218 0.0303; neighbours 4 O at 1.93–2.16 Å
Ti ×4 at 0.6344 0.4955 0.5153; neighbours 6 O at 1.76–2.24 Å
Ti ×4 at 0.7517 0.7521 0.2688; neighbours 6 O at 1.97–2.07 Å
As ×4 at 0.4993 0.3281 0.7730; neighbours 4 O at 1.67–1.70 Å
As ×4 at 0.6830 0.0016 0.5164; neighbours 4 O at 1.67–1.70 Å
O ×4 at 0.5011 0.5268 0.4015; neighbours 1 As at 1.70 Å, 1 Li at 1.99 Å, 1 Ti at 2.15 Å, 2 K at 2.98–3.36 Å
O ×4 at 0.5046 0.4834 0.6495; neighbours 1 As at 1.69 Å, 1 Li at 1.93 Å, 1 Ti at 2.24 Å, 2 K at 3.00–3.23 Å
O ×4 at 0.6012 0.8269 0.2586; neighbours 1 As at 1.67 Å, 1 Ti at 2.03 Å, 1 K at 2.71 Å
O ×4 at 0.6049 0.1979 0.4902; neighbours 1 As at 1.67 Å, 1 Ti at 2.02 Å, 1 K at 3.34 Å
O ×4 at 0.5985 0.1680 0.7837; neighbours 1 As at 1.68 Å, 1 Ti at 2.04 Å, 2 K at 2.67–3.14 Å
O ×4 at 0.6083 0.8002 0.5457; neighbours 1 As at 1.68 Å, 1 Ti at 2.07 Å, 2 K at 2.67–2.77 Å
O ×4 at 0.7244 0.5406 0.3986; neighbours 2 Ti at 1.76–2.02 Å, 2 K at 2.78–3.01 Å
O ×4 at 0.7190 0.4580 0.6423; neighbours 2 Ti at 1.79–1.97 Å, 2 K at 2.70–2.80 Å
O ×4 at 0.7341 0.5340 0.1343; neighbours 1 As at 1.70 Å, 1 Li at 2.05 Å, 1 Ti at 2.07 Å, 2 K at 2.91–3.53 Å
O ×4 at 0.7289 0.4655 0.9056; neighbours 1 As at 1.69 Å, 1 Ti at 2.07 Å, 1 Li at 2.16 Å, 2 K at 2.66–3.52 Å
Volume 235.4 Å³ per formula unit, formation energy -39.90 eV per formula unit

BePt2Ga
Space group Cm (No. 8), 8 atoms in the conventional cell
Cell: a = 9.016 Å, b = 2.813 Å, c = 4.292 Å, β = 105.68 °
Be ×2 at 0.8723 0.0000 0.9263; neighbours 7 Pt at 2.42–2.64 Å
Ga ×2 at 0.6157 0.0000 0.3014; neighbours 7 Pt at 2.48–2.61 Å, 2 Ga at 2.81 Å
Pt ×2 at 0.8668 0.5000 0.4449; neighbours 3 Ga at 2.48–2.59 Å, 4 Be at 2.49–2.64 Å, 6 Pt at 2.81–2.96 Å
Pt ×2 at 0.6455 0.5000 0.8274; neighbours 3 Be at 2.42–2.61 Å, 4 Ga at 2.55–2.61 Å, 6 Pt at 2.81–2.96 Å
Volume 52.4 Å³ per formula unit, formation energy -2.33 eV per formula unit

RbTiCl3
Space group P6_3/mmc (No. 194), 10 atoms in the conventional cell
Cell: a = 7.045 Å, c = 6.010 Å
Rb ×2 at 0.3333 0.6667 0.7500; neighbours 12 Cl at 3.52–3.64 Å
Ti ×2 at 0.0000 0.0000 0.0000; neighbours 6 Cl at 2.52 Å
Cl ×6 at 0.6692 0.8346 0.2500; neighbours 2 Ti at 2.52 Å, 4 Rb at 3.52–3.64 Å
Volume 129.1 Å³ per formula unit, formation energy -10.00 eV per formula unit
Same arrangement of atoms: CsTiI3, RbScBr3, CsMnBr3, CsMgCl3